Relaxed crystal structures (calculated, machine-learned potential, ±0.7 kcal/mol per atom)

### VC2O6
Space group Pna2_1 (No. 33), 36 atoms in the conventional cell
Cell: a = 7.671 Å, b = 6.862 Å, c = 9.052 Å
V ×4 at 0.6410 0.2283 0.6294; neighbours 6 O at 1.60–2.38 Å
C ×4 at 0.6980 0.5794 0.4054; neighbours 3 O at 1.23–1.39 Å
C ×4 at 0.7372 0.4261 0.9002; neighbours 3 O at 1.23–1.36 Å
O ×4 at 0.5612 0.8277 0.1295; neighbours 2 V at 1.60–2.38 Å
O ×4 at 0.6361 0.4606 0.4926; neighbours 1 C at 1.23 Å, 1 V at 2.02 Å
O ×4 at 0.6392 0.4150 0.7904; neighbours 1 C at 1.25 Å, 1 V at 1.94 Å
O ×4 at 0.7336 0.0469 0.7826; neighbours 1 C at 1.25 Å, 1 V at 1.99 Å
O ×4 at 0.7382 0.0815 0.4656; neighbours 1 C at 1.23 Å, 1 V at 1.94 Å
O ×4 at 0.6773 0.7696 0.4567; neighbours 2 C at 1.36–1.39 Å
Volume 119.1 Å³ per formula unit, formation energy -354 kcal/mol

---

### VC2O6
Space group C2/c (No. 15), 36 atoms in the conventional cell
Cell: a = 8.018 Å, b = 8.977 Å, c = 6.121 Å, β = 106.29 °
V ×4 at 0.5000 0.6772 0.2500; neighbours 6 O at 1.82–1.96 Å
C ×8 at 0.2100 0.9006 0.2077; neighbours 3 O at 1.25–1.32 Å
O ×8 at 0.4125 0.6736 0.9413; neighbours 1 C at 1.32 Å, 1 V at 1.82 Å
O ×8 at 0.1831 0.9668 0.7562; neighbours 1 C at 1.26 Å, 1 V at 1.95 Å
O ×8 at 0.3512 0.8384 0.3022; neighbours 1 C at 1.25 Å, 1 V at 1.96 Å
Volume 105.7 Å³ per formula unit, formation energy -348 kcal/mol

---

### VC2O6
Space group P-1 (No. 2), 9 atoms in the conventional cell
Cell: a = 4.607 Å, b = 4.634 Å, c = 4.827 Å, α = 89.86 °, β = 89.70 °, γ = 61.48 °
V ×1 at 0.0000 0.5000 0.5000; neighbours 6 O at 1.86–1.97 Å
C ×2 at 0.3268 0.8461 0.7249; neighbours 3 O at 1.26–1.30 Å
O ×2 at 0.9235 0.8673 0.2661; neighbours 1 C at 1.28 Å, 1 V at 1.93 Å
O ×2 at 0.2735 0.5942 0.7196; neighbours 1 C at 1.30 Å, 1 V at 1.86 Å
O ×2 at 0.6177 0.8031 0.7267; neighbours 1 C at 1.26 Å, 1 V at 1.97 Å
Volume 90.5 Å³ per formula unit, formation energy -349 kcal/mol

---

### VC2O6
Space group P2_1/c (No. 14), 18 atoms in the conventional cell
Cell: a = 4.535 Å, b = 5.160 Å, c = 9.090 Å, β = 119.25 °
V ×2 at 0.5000 0.0000 0.0000; neighbours 6 O at 1.85–1.98 Å
C ×4 at 0.1760 0.7589 0.1706; neighbours 3 O at 1.25–1.31 Å
O ×4 at 0.4366 0.7029 0.3099; neighbours 1 C at 1.27 Å, 1 V at 1.92 Å
O ×4 at 0.2180 0.7864 0.0391; neighbours 1 C at 1.31 Å, 1 V at 1.85 Å
O ×4 at 0.8897 0.7126 0.6578; neighbours 1 C at 1.25 Å, 1 V at 1.98 Å
Volume 92.8 Å³ per formula unit, formation energy -354 kcal/mol